# Reactions of solids, 0 K (computed, from a machine-learned potential)

3 Rb2O + Gd2Te3 ⟶ 3 Rb2Te + Gd2O3
Formation energies (kJ/mol): Rb2O -324.0; Gd2Te3 -790.6; Rb2Te -339.5; Gd2O3 -1839.1.
ΔE = 3×(-339.5) + 1×(-1839.1) − 3×(-324.0) − 1×(-790.6) ≈ -1095 ± 40 kJ/mol

3 Ag2Se + Zn3N2 ⟶ 2 Ag3N + 3 ZnSe
Formation energies (kJ/mol): Ag2Se -41; Zn3N2 -23; Ag3N 319; ZnSe -178.
ΔE = 2×(319) + 3×(-178) − 3×(-41) − 1×(-23) = 250 ± 50 kJ/mol

2 AlCl3 + Nd2S3 ⟶ Al2S3 + 2 NdCl3
Formation energies (kJ/mol): AlCl3 -711; Nd2S3 -1168; Al2S3 -638; NdCl3 -1038.
ΔE = 1×(-638) + 2×(-1038) − 2×(-711) − 1×(-1168) = -124 ± 30 kJ/mol

* * *

2 GaI3 + La2Te3 = Ga2Te3 + 2 LaI3   -212 ± 40 kJ/mol
6 LiI + Al2S3 = 3 Li2S + 2 AlI3   324 ± 40 kJ/mol
SrO + ZnSe = SrSe + ZnO   -41 ± 12 kJ/mol
3 Cs2S + 2 NdF3 = 6 CsF + Nd2S3   -18 ± 40 kJ/mol
Ag2Te + BaF2 = 2 AgF + BaTe   433 ± 17 kJ/mol
La2Te3 + 2 NdCl3 = 2 LaCl3 + Nd2Te3   -25 ± 40 kJ/mol

* * *

BaF2 + ZnS = BaS + ZnF2   170 ± 11 kJ/mol
Ga2S3 + 2 LaBr3 = 2 GaBr3 + La2S3   240 ± 30 kJ/mol
3 BeI2 + Nd2Te3 = 3 BeTe + 2 NdI3   −50 ± 40 kJ/mol
3 CaO + 2 NdBr3 = 3 CaBr2 + Nd2O3   −233 ± 20 kJ/mol
3 CdO + Al2S3 = 3 CdS + Al2O3   −740 ± 20 kJ/mol
Na2O + SrTe = Na2Te + SrO   −111 ± 14 kJ/mol

* * *

3 BaI2 + 2 AlF3 ⟶ 3 BaF2 + 2 AlI3   147 ± 3 kcal/mol
3 Ag2S + 2 LuCl3 ⟶ 6 AgCl + Lu2S3   25 ± 9 kcal/mol
6 NaCl + Y2Se3 ⟶ 3 Na2Se + 2 YCl3   95 ± 12 kcal/mol
BeTe + SrF2 ⟶ BeF2 + SrTe   -20 ± 3 kcal/mol

* * *

CaO + SrBr2 = CaBr2 + SrO
Formation energies (eV): CaO -6.58; SrBr2 -7.36; CaBr2 -6.96; SrO -6.15.
ΔE = 1×(-6.96) + 1×(-6.15) − 1×(-6.58) − 1×(-7.36) = 0.83 ± 0.08 eV

Be3N2 + 3 MgF2 = 3 BeF2 + Mg3N2
Formation energies (eV): Be3N2 -6.229; MgF2 -11.684; BeF2 -10.728; Mg3N2 -4.535.
ΔE = 3×(-10.728) + 1×(-4.535) − 1×(-6.229) − 3×(-11.684) ≈ 4.56 ± 0.5 eV

CaS + SrBr2 = CaBr2 + SrS
Formation energies (eV): CaS -4.925; SrBr2 -7.359; CaBr2 -6.963; SrS -4.971.
ΔE = 1×(-6.963) + 1×(-4.971) − 1×(-4.925) − 1×(-7.359) ≈ 0.35 ± 0.11 eV

3 K2Te + 2 ScI3 = 6 KI + Sc2Te3
Formation energies (eV): K2Te -3.56; ScI3 -5.20; KI -3.41; Sc2Te3 -7.16.
ΔE = 6×(-3.41) + 1×(-7.16) − 3×(-3.56) − 2×(-5.20) = -6.54 ± 0.5 eV

3 Li2Se + Nd2Te3 = 3 Li2Te + Nd2Se3
Formation energies (eV): Li2Se -4.360; Nd2Te3 -8.615; Li2Te -3.604; Nd2Se3 -11.027.
ΔE = 3×(-3.604) + 1×(-11.027) − 3×(-4.360) − 1×(-8.615) ≈ -0.14 ± 0.4 eV

2 MgSe + HfTe2 = 2 MgTe + HfSe2
Formation energies (eV): MgSe -3.044; HfTe2 -2.971; MgTe -2.151; HfSe2 -4.607.
ΔE = 2×(-2.151) + 1×(-4.607) − 2×(-3.044) − 1×(-2.971) ≈ 0.15 ± 0.2 eV

2 Na3N + 3 SrI2 = 6 NaI + Sr3N2
Formation energies (eV): Na3N 0.8182; SrI2 -5.8848; NaI -3.0047; Sr3N2 -2.9639.
ΔE = 6×(-3.0047) + 1×(-2.9639) − 2×(0.8182) − 3×(-5.8848) ≈ -4.97 ± 0.6 eV

3 NaCl + AlI3 = 3 NaI + AlCl3
Formation energies (eV): NaCl -4.278; AlI3 -3.139; NaI -3.005; AlCl3 -7.366.
ΔE = 3×(-3.005) + 1×(-7.366) − 3×(-4.278) − 1×(-3.139) ≈ -0.41 ± 0.07 eV

* * *

2 ScF3 + Y2Te3 = Sc2Te3 + 2 YF3   -10 ± 9 kcal/mol
2 AgF + SrTe = Ag2Te + SrF2   -112 ± 4 kcal/mol
GdBr3 + LuCl3 = GdCl3 + LuBr3   -5 ± 1.3 kcal/mol
3 BaCl2 + 2 LuBr3 = 3 BaBr2 + 2 LuCl3   -4 ± 3 kcal/mol
3 Rb2S + 2 GaCl3 = 6 RbCl + Ga2S3   -224 ± 9 kcal/mol
LaCl3 + NdBr3 = LaBr3 + NdCl3   -1 ± 1.3 kcal/mol
2 Sc2O3 + 3 HfS2 = 2 Sc2S3 + 3 HfO2   -27 ± 10 kcal/mol
3 SrTe + 2 LaN = Sr3N2 + La2Te3   131 ± 8 kcal/mol
3 BeBr2 + Lu2Te3 = 3 BeTe + 2 LuBr3   -9 ± 10 kcal/mol
La2Se3 + Gd2Te3 = La2Te3 + Gd2Se3   -6 ± 7 kcal/mol